Mixtures of solids and their lowest-energy products at 0 K (computed)

6 Eu2S3 + 3 IrS2 → 4 Eu3S4 + Ir3S8
Formation energies (eV): Eu2S3 -10.059; IrS2 -1.378; Eu3S4 -15.203; Ir3S8 -4.479.
ΔE = 4×(-15.203) + 1×(-4.479) − 6×(-10.059) − 3×(-1.378) ≈ -0.80 ± 0.9 eV

CeTe2 + 4 Cs → Ce + 2 Cs2Te
Formation energies (eV): CeTe2 -4.649; Cs 0.000; Ce 0.000; Cs2Te -3.675.
ΔE = 1×(0.000) + 2×(-3.675) − 1×(-4.649) − 4×(0.000) ≈ -2.70 ± 0.3 eV

3 CoF2 + 2 Tb → 3 Co + 2 TbF3
Formation energies (eV): CoF2 -6.9763; Tb 0.0000; Co 0.0000; TbF3 -17.6018.
ΔE = 3×(0.0000) + 2×(-17.6018) − 3×(-6.9763) − 2×(0.0000) ≈ -14.27 ± 0.2 eV

CaI2 + PrI3: no products of lower energy found

Tm2Se3 + OsSe2: no products of lower energy found

2 ZnCl2 + Pa ⟶ 2 Zn + PaCl4
Formation energies (kcal/mol): ZnCl2 −100.4; Pa 0.0; Zn 0.0; PaCl4 −255.9.
ΔE = 2×(0.0) + 1×(−255.9) − 2×(−100.4) − 1×(0.0) ≈ −55 ± 3 kcal/mol

Tl2S + BeS: no products of lower energy found

PaBr5 + HgBr2: no products of lower energy found

RuTe2 + Mo: no products of lower energy found

Ac2O3 + Nb: no products of lower energy found

CrF3 + HgF2: no products of lower energy found

2 RuBr3 + 3 Co ⟶ 2 Ru + 3 CoBr2
Formation energies (kcal/mol): RuBr3 −33.0; Co 0.0; Ru 0.0; CoBr2 −48.4.
ΔE = 2×(0.0) + 3×(−48.4) − 2×(−33.0) − 3×(0.0) ≈ −79 ± 5 kcal/mol